Polymorphs of Fe3H (computed, ±0.6 kcal/mol)

1) C2, 37.5 Å³ per formula unit, relative energy 0.0 kcal/mol; a = 7.163 Å, b = 4.152 Å, c = 2.523 Å, β = 90.1 °
   Fe (0.672, 0.429, 0.832): 1 H at 1.69 Å, 8 Fe at 2.47–2.64 Å
   Fe (0.000, 0.455, 0.500): 2 H at 1.68 Å, 8 Fe at 2.47–2.64 Å
   H (0.500, 0.688, 0.000): 4 Fe at 1.68 Å

2) C2, 37.6 Å³ per formula unit, relative energy 0.8 kcal/mol; a = 8.739 Å, b = 4.155 Å, c = 4.144 Å, β = 90.1 °
   Fe (0.500, 0.279, 0.000): 14 Fe at 2.49–2.95 Å
   Fe (0.666, 0.772, 0.014): 2 H at 1.68–2.53 Å, 11 Fe at 2.49–2.92 Å
   Fe (0.000, 0.272, 0.500): 2 H at 1.68 Å, 12 Fe at 2.45–2.95 Å
   Fe (0.839, 0.789, 0.502): 2 H at 1.66–1.68 Å, 10 Fe at 2.45–2.83 Å
   H (0.832, 0.414, 0.364): 5 Fe at 1.66–2.53 Å